Relaxed crystal structure (calculated, from a machine-learned potential, ±0.03 eV/atom)

K2EuNb5O15
Space group P2_1 (No. 4), 46 atoms in the conventional cell
Cell: a = 3.906 Å, b = 12.658 Å, c = 12.464 Å, β = 90.06 °
K ×2 at 0.5139 0.1670 0.0755
K ×2 at 0.5092 0.8167 0.4108
Eu ×2 at 0.5020 0.4846 0.2443
Nb ×2 at 0.0502 0.9957 0.2440
Nb ×2 at 0.9917 0.9149 0.9661
Nb ×2 at 0.9724 0.0705 0.5355
Nb ×2 at 0.0009 0.7804 0.6737
Nb ×2 at 0.0234 0.2032 0.8179
O ×2 at 0.5117 0.0080 0.2480
O ×2 at 0.9959 0.7845 0.0334
O ×2 at 0.9985 0.2166 0.4635
O ×2 at 0.9947 0.5080 0.9130
O ×2 at 0.0004 0.4971 0.5928
O ×2 at 0.0093 0.8496 0.2439
O ×2 at 0.0008 0.1598 0.2474
O ×2 at 0.4972 0.6950 0.1688
O ×2 at 0.4983 0.3135 0.3276
O ×2 at 0.5022 0.5754 0.4417
O ×2 at 0.5010 0.4299 0.0581
O ×2 at 0.9940 0.6595 0.3239
O ×2 at 0.9957 0.3622 0.1837
O ×2 at 0.9982 0.4516 0.3652
O ×2 at 0.0046 0.5567 0.1363
Volume 308.1 Å³ per formula unit, formation energy -2.911 eV/atom